# Relaxed crystal structure (calculated, ±1.2 kcal/mol per atom)

Be12Mn
Space group I4/mmm (No. 139), 26 atoms in the conventional cell
Cell: a = 7.173 Å, c = 4.115 Å
Mn ×2; neighbours 20 Be at 2.49–2.74 Å
Be ×8; neighbours 10 Be at 2.06–2.18 Å, 2 Mn at 2.74 Å
Be ×8; neighbours 9 Be at 2.18–2.34 Å, 1 Mn at 2.49 Å
Be ×8; neighbours 10 Be at 2.09–2.34 Å, 2 Mn at 2.56 Å
Volume 105.9 Å³ per formula unit, formation energy -15 kcal/mol